# Mixtures of solids and their lowest-energy products at 0 K (computed, from a machine-learned potential)

15 GeSe + 5 Na2Se → 7 Ge + 3 Na2Ge2Se5 + Na4Ge2Se5   -379 ± 150 kJ/mol
CrCl3 + La → Cr + LaCl3   -522 ± 10 kJ/mol
TiS2 + Cs2S → Cs2TiS3   -151 ± 13 kJ/mol

* * *

GeI2 + Hg2I2 → Ge + 2 HgI2   −0.06 ± 0.14 eV
FeI2 + 2 Hg → Fe + Hg2I2   −0.01 ± 0.1 eV
Ac2S3 + Ga2S3: no products of lower energy found
3 FeBr2 + 4 Ga → 3 GaBr2 + Fe3Ga   −1.30 ± 0.3 eV

* * *

SnBr2 + EuBr2: no products of lower energy found
PbF4 + NbF5: no products of lower energy found
RbF + CeF3 ⟶ RbCeF4   -0.28 ± 0.04 eV
ScN + SmN: no products of lower energy found
Er2Te3 + PdTe2: no products of lower energy found
3 PdSe + 2 Gd ⟶ 3 Pd + Gd2Se3   -8.50 ± 0.3 eV
OsSe2 + Pt ⟶ Os + PtSe2   -0.28 ± 0.15 eV
ScI3 + NaI: no products of lower energy found
FeI2 + ScI3: no products of lower energy found
RbF + TlF3 ⟶ RbTlF4   -0.63 ± 0.04 eV

* * *

SiBr4 + Hg2Br2: no products of lower energy found
NiI2 + Rh: no products of lower energy found
PmN + Dy ⟶ Pm + DyN   -42 ± 20 kJ/mol
SrF2 + FeF2: no products of lower energy found
MnS + Ga2S3 ⟶ MnGa2S4   -20 ± 15 kJ/mol
Sc2Te3 + Pb: no products of lower energy found

* * *

30 In2Te3 + 15 Tl2Te → In2Te5 + 4 In7Te10 + 30 TlInTe2
Formation energies (eV): In2Te3 −1.9667; Tl2Te −0.7573; In2Te5 −2.0033; In7Te10 −6.8797; TlInTe2 −1.6995.
ΔE = 1×(−2.0033) + 4×(−6.8797) + 30×(−1.6995) − 30×(−1.9667) − 15×(−0.7573) ≈ −10.15 ± 1.2 eV

Pm2Se3 + 3 Ca → 2 Pm + 3 CaSe
Formation energies (eV): Pm2Se3 −11.174; Ca 0.000; Pm 0.000; CaSe −4.628.
ΔE = 2×(0.000) + 3×(−4.628) − 1×(−11.174) − 3×(0.000) ≈ −2.71 ± 0.3 eV

IrO2 + 2 Na2O → Na4IrO4
Formation energies (eV): IrO2 −2.59; Na2O −4.29; Na4IrO4 −12.63.
ΔE = 1×(−12.63) − 1×(−2.59) − 2×(−4.29) = −1.46 ± 0.15 eV

* * *

AcBr3 + CrBr3: no products of lower energy found
YN + U: no products of lower energy found
Li2Te + Gd2Te3: no products of lower energy found
5 As2O3 + 6 Pb ⟶ 4 As + 3 Pb2As2O5   -42 ± 14 kcal/mol
40 CeTe2 + 3 Mo ⟶ 4 Ce10Te19 + Mo3Te4   -35 ± 40 kcal/mol
XeF4 + 2 Cd ⟶ Xe + 2 CdF2   -274 ± 3 kcal/mol